## Relaxed crystal structures (calculated, from a machine-learned potential, ±0.05 eV per atom)

### PrCl3O12
Space group P6_3/m (No. 176), 32 atoms in the conventional cell
Cell: a = 9.219 Å, c = 5.849 Å
Pr ×2 at 0.6667 0.3333 0.2500
Cl ×6 at 0.6161 0.9055 0.2500
O ×6 at 0.7911 0.9850 0.2500
O ×12 at 0.2514 0.4522 0.0508
O ×6 at 0.4445 0.9767 0.7500
Volume 215.3 Å³ per formula unit, formation energy -9.64 eV per formula unit

### NbRuAs
Space group F-43m (No. 216), 12 atoms in the conventional cell
Cell: a = 6.006 Å
Nb ×4 at 0.7500 0.7500 0.7500
As ×4 at 0.0000 0.5000 0.5000
Ru ×4 at 0.5000 0.0000 0.0000
Volume 54.2 Å³ per formula unit, formation energy 0.38 eV per formula unit

### Ag5PSeO4
Space group P4/nmm (No. 129), 22 atoms in the conventional cell, origin choice 2
Cell: a = 6.826 Å, c = 7.234 Å
Ag ×8 at 0.0298 0.4702 0.1952
Ag ×2 at 0.2500 0.2500 0.4708
P ×2 at 0.7500 0.2500 0.5000
Se ×2 at 0.2500 0.2500 0.9976
O ×8 at 0.7500 0.0649 0.3771
Volume 168.5 Å³ per formula unit, formation energy -11.18 eV per formula unit

### MgHo2Al
Space group Fm-3m (No. 225), 16 atoms in the conventional cell
Cell: a = 7.252 Å
Ho ×8 at 0.7500 0.2500 0.2500
Mg ×4 at 0.0000 0.5000 0.0000
Al ×4 at 0.0000 0.5000 0.5000
Volume 95.4 Å³ per formula unit, formation energy -1.28 eV per formula unit

### Zr6CI14
Space group Cmce (No. 64), 84 atoms in the conventional cell
Cell: a = 15.633 Å, b = 14.168 Å, c = 12.746 Å
Zr ×8 at 0.5000 0.1346 0.5977
Zr ×16 at 0.3932 0.0640 0.3904
C ×4 at 0.5000 0.0000 0.5000
I ×16 at 0.3742 0.7434 0.0087
I ×8 at 0.2500 0.8474 0.7500
I ×8 at 0.5000 0.6538 0.2671
I ×8 at 0.7540 0.0000 0.5000
I ×16 at 0.1254 0.0909 0.7490
Volume 705.8 Å³ per formula unit, formation energy -23.89 eV per formula unit

### SrMg6AlO8
Space group P4mm (No. 99), 16 atoms in the conventional cell
Cell: a = 4.064 Å, c = 10.979 Å
Sr ×1 at 0.5000 0.5000 0.9622
Mg ×1 at 0.0000 0.0000 0.4849
Mg ×1 at 0.5000 0.5000 0.4757
Mg ×2 at 0.5000 0.0000 0.6759
Mg ×2 at 0.5000 0.0000 0.2767
Al ×1 at 0.0000 0.0000 0.0960
O ×1 at 0.0000 0.0000 0.6727
O ×1 at 0.0000 0.0000 0.2659
O ×1 at 0.5000 0.5000 0.6996
O ×1 at 0.5000 0.5000 0.2969
O ×2 at 0.5000 0.0000 0.0871
O ×2 at 0.5000 0.0000 0.4833
Volume 181.3 Å³ per formula unit, formation energy -46.42 eV per formula unit

### Ca2SiO4
Space group Pnma (No. 62), 28 atoms in the conventional cell
Cell: a = 9.651 Å, b = 7.009 Å, c = 5.334 Å
Ca ×4 at 0.3510 0.7500 0.4908
Ca ×4 at 0.0000 0.5000 0.5000
Si ×4 at 0.3211 0.2500 0.4922
O ×4 at 0.1523 0.2500 0.4496
O ×8 at 0.6175 0.5614 0.6430
O ×4 at 0.3654 0.2500 0.7897
Volume 90.2 Å³ per formula unit, formation energy -23.85 eV per formula unit

### HoCo6Ga6
Space group Immm (No. 71), 26 atoms in the conventional cell
Cell: a = 5.008 Å, b = 8.212 Å, c = 8.573 Å
Ho ×2 at 0.0000 0.5000 0.5000
Ga ×4 at 0.0000 0.5000 0.8440
Ga ×4 at 0.5000 0.3418 0.0000
Ga ×4 at 0.5000 0.5000 0.6853
Co ×4 at 0.0000 0.7603 0.0000
Co ×8 at 0.2500 0.7500 0.7500
Volume 176.3 Å³ per formula unit, formation energy -4.85 eV per formula unit